## Relaxed crystal structures (calculated, from a machine-learned potential, ±1.2 kcal/mol per atom)

MgGa
Space group Amm2 (No. 38), 12 atoms in the conventional cell
Cell: a = 4.882 Å, b = 3.217 Å, c = 14.867 Å
Mg ×2; neighbours 4 Ga at 2.93–2.97 Å, 8 Mg at 3.03–3.22 Å
Mg ×2; neighbours 8 Ga at 2.89–3.06 Å, 4 Mg at 3.05–3.22 Å
Mg ×2; neighbours 6 Ga at 2.92–2.98 Å, 6 Mg at 3.03–3.22 Å
Ga ×2; neighbours 6 Mg at 2.89–2.94 Å, 4 Ga at 3.03 Å
Ga ×2; neighbours 8 Mg at 2.97–3.06 Å, 2 Ga at 2.97 Å
Ga ×2; neighbours 4 Mg at 2.92 Å, 6 Ga at 2.97–3.03 Å
Volume 38.9 Å³ per formula unit, formation energy -2 kcal/mol

MgGa2
Space group P-6m2 (No. 187), 6 atoms in the conventional cell
Cell: a = 3.128 Å, c = 13.484 Å
Mg ×2; neighbours 6 Ga at 2.89–2.93 Å, 6 Mg at 3.13 Å
Ga ×1; neighbours 6 Ga at 2.83 Å
Ga ×2; neighbours 3 Ga at 2.83 Å, 3 Mg at 2.93 Å
Ga ×1; neighbours 6 Mg at 2.89 Å
Volume 57.1 Å³ per formula unit, formation energy -2 kcal/mol


## Relaxed crystal structures (±0.05 eV per atom)

### MgGa2
Space group Cmcm (No. 63), 12 atoms in the conventional cell
Cell: a = 9.226 Å, b = 4.954 Å, c = 4.951 Å
Mg ×4 at 0.0000 0.2327 0.7500; neighbours 10 Ga at 2.95–2.99 Å, 2 Mg at 3.38 Å
Ga ×8 at 0.1756 0.7296 0.7500; neighbours 4 Ga at 2.83 Å, 5 Mg at 2.95–2.99 Å
Volume 56.6 Å³ per formula unit, formation energy -0.18 eV per formula unit

---

### MgGa2
Space group Cmcm (No. 63), 12 atoms in the conventional cell
Cell: a = 3.182 Å, b = 13.939 Å, c = 5.157 Å
Mg ×4 at 0.0000 0.7161 0.7500; neighbours 6 Ga at 2.83–2.97 Å, 6 Mg at 3.17 Å
Ga ×4 at 0.5000 0.8901 0.7500; neighbours 2 Ga at 2.72 Å, 4 Mg at 2.90–2.97 Å
Ga ×4 at 0.5000 0.5486 0.7500; neighbours 4 Ga at 2.72–2.91 Å, 2 Mg at 2.83 Å
Volume 57.2 Å³ per formula unit, formation energy -0.08 eV per formula unit

---

### Mg3Ga
Space group Imm2 (No. 44), 8 atoms in the conventional cell
Cell: a = 3.160 Å, b = 9.939 Å, c = 5.275 Å
Mg ×2 at 0.0000 0.5000 0.3527; neighbours 4 Ga at 2.98–3.17 Å, 8 Mg at 3.05–3.16 Å
Mg ×4 at 0.5000 0.7610 0.4909; neighbours 3 Ga at 2.97–3.16 Å, 9 Mg at 3.05–3.16 Å
Ga ×2 at 0.0000 0.0000 0.3321; neighbours 10 Mg at 2.97–3.17 Å
Volume 82.8 Å³ per formula unit, formation energy -0.20 eV per formula unit

---

### MgGa
Space group P-3m1 (No. 164), 4 atoms in the conventional cell
Cell: a = 4.310 Å, c = 5.520 Å
Mg ×2 at 0.6667 0.3333 0.3597; neighbours 5 Ga at 2.62–2.90 Å, 3 Mg at 2.93 Å
Ga ×2 at 0.6667 0.3333 0.8857; neighbours 5 Mg at 2.62–2.90 Å, 3 Ga at 2.79 Å
Volume 44.5 Å³ per formula unit, formation energy 0.10 eV per formula unit

---

### MgGa3
Space group Fm-3m (No. 225), 16 atoms in the conventional cell
Cell: a = 6.698 Å
Mg ×4 at 0.0000 0.0000 0.0000; neighbours 8 Ga at 2.90 Å
Ga ×4 at 0.5000 0.0000 0.0000; neighbours 8 Ga at 2.90 Å
Ga ×8 at 0.2500 0.2500 0.7500; neighbours 4 Ga at 2.90 Å, 4 Mg at 2.90 Å
Volume 75.1 Å³ per formula unit, formation energy -0.01 eV per formula unit

---

### MgGa2
Space group R32 (No. 155), 18 atoms in the conventional cell
Cell: a = 5.239 Å, c = 14.158 Å
Mg ×6 at 0.6667 0.3333 0.1651; neighbours 9 Ga at 2.92–3.02 Å, 3 Mg at 3.03 Å
Ga ×9 at 0.3337 0.3337 0.0000; neighbours 4 Mg at 2.92–2.95 Å, 8 Ga at 2.94–3.03 Å
Ga ×3 at 0.3333 0.6667 0.1667; neighbours 6 Ga at 2.94 Å, 6 Mg at 3.02 Å
Volume 56.1 Å³ per formula unit, formation energy -0.17 eV per formula unit

---

### MgGa2
Space group Pbam (No. 55), 24 atoms in the conventional cell
Cell: a = 6.758 Å, b = 16.214 Å, c = 4.090 Å
Mg ×4 at 0.8247 0.5773 0.0000; neighbours 10 Ga at 2.79–3.15 Å, 3 Mg at 3.39–3.45 Å
Mg ×4 at 0.7977 0.2803 0.0000; neighbours 9 Ga at 2.82–3.17 Å, 4 Mg at 3.39–3.52 Å
Ga ×4 at 0.8562 0.4381 0.5000; neighbours 5 Ga at 2.62–3.03 Å, 4 Mg at 2.98–3.05 Å
Ga ×4 at 0.9714 0.1579 0.5000; neighbours 5 Ga at 2.59–3.03 Å, 6 Mg at 3.08–3.17 Å
Ga ×4 at 0.4012 0.5665 0.0000; neighbours 5 Ga at 2.54–2.69 Å, 3 Mg at 2.79–2.87 Å
Ga ×4 at 0.9095 0.6905 0.5000; neighbours 3 Ga at 2.59–2.63 Å, 6 Mg at 2.81–2.88 Å
Volume 56.0 Å³ per formula unit, formation energy -0.43 eV per formula unit

---

### Mg14MnGa
Space group Amm2 (No. 38), 32 atoms in the conventional cell
Cell: a = 10.152 Å, b = 6.266 Å, c = 10.852 Å
Mg ×2 at 0.0000 0.5000 0.6657; neighbours 12 Mg at 3.11–3.20 Å
Mg ×2 at 0.0000 0.0000 0.6663; neighbours 12 Mg at 3.12–3.20 Å
Mg ×4 at 0.5000 0.2516 0.9135; neighbours 8 Mg at 3.06–3.15 Å, 2 Mn at 3.08–3.18 Å, 2 Ga at 3.10–3.16 Å
Mg ×4 at 0.0000 0.2496 0.9178; neighbours 12 Mg at 3.11–3.21 Å
Mg ×8 at 0.2611 0.2493 0.0854; neighbours 1 Mn at 3.02 Å, 1 Ga at 3.02 Å, 10 Mg at 3.06–3.21 Å
Mg ×4 at 0.2527 0.5000 0.8316; neighbours 1 Mn at 3.07 Å, 11 Mg at 3.09–3.17 Å
Mg ×4 at 0.2534 0.0000 0.8325; neighbours 1 Ga at 3.08 Å, 11 Mg at 3.09–3.16 Å
Mn ×2 at 0.5000 0.5000 0.6685; neighbours 10 Mg at 3.02–3.18 Å, 2 Ga at 3.13 Å
Ga ×2 at 0.5000 0.0000 0.6674; neighbours 10 Mg at 3.02–3.16 Å, 2 Mn at 3.13 Å
Volume 345.2 Å³ per formula unit, formation energy 0.21 eV per formula unit